# Relaxed crystal structure (computed, ±0.03 eV/atom)

K3TlF6
Space group Pn-3 (No. 201), 40 atoms in the conventional cell, origin choice 2
Cell: a = 9.023 Å
K ×2 at 0.2500 0.2500 0.2500; neighbours 12 F at 3.17 Å
K ×4 at 0.5000 0.0000 0.5000; neighbours 6 F at 2.54 Å
K ×6 at 0.2500 0.2500 0.7500; neighbours 8 F at 2.59–3.34 Å
Tl ×4 at 0.0000 0.5000 0.0000; neighbours 6 F at 2.14 Å
F ×24 at 0.9590 0.4456 0.2274; neighbours 1 Tl at 2.14 Å, 4 K at 2.54–3.34 Å
Volume 183.6 Å³ per formula unit, formation energy -2.606 eV/atom
Same arrangement of atoms: K3InF6


# Relaxed crystal structure (±0.7 kcal/mol per atom)

### K2TlYF6
Space group Fm-3m (No. 225), 40 atoms in the conventional cell
Cell: a = 9.478 Å
K ×8 at 0.2500 0.2500 0.7500; neighbours 12 F at 3.36 Å
Y ×4 at 0.5000 0.5000 0.0000; neighbours 6 F at 2.15 Å
Tl ×4 at 0.5000 0.0000 0.0000; neighbours 6 F at 2.59 Å
F ×24 at 0.2264 0.0000 0.0000; neighbours 1 Y at 2.15 Å, 1 Tl at 2.59 Å, 4 K at 3.36 Å
Volume 212.9 Å³ per formula unit, formation energy -736 kcal/mol